# Lowest-energy products of mixtures of solids, 0 K (calculated)

2 SbBr3 + 3 Be = 2 Sb + 3 BeBr2   -5.81 ± 0.2 eV
Nd2O3 + Tm2O3: no products of lower energy found
BeO + PbO2: no products of lower energy found
RuF3 + 3 Tl = Ru + 3 TlF   -3.54 ± 0.14 eV

---

HoI3 + Tb: no products of lower energy found

HCl + MgCl2: no products of lower energy found

Sm2S3 + Na2S ⟶ 2 NaSmS2
Formation energies (kJ/mol): Sm2S3 −1152.1; Na2S −371.7; NaSmS2 −807.5.
ΔE = 2×(−807.5) − 1×(−1152.1) − 1×(−371.7) ≈ −91 ± 18 kJ/mol

LiF + Pr: no products of lower energy found

IrTe2 + EuTe: no products of lower energy found

4 Ta3N5 + 15 Hf ⟶ 2 Ta + 15 HfN + 5 Ta2N
Formation energies (kJ/mol): Ta3N5 −811.57; Hf 0.00; Ta 0.00; HfN −356.64; Ta2N −287.86.
ΔE = 2×(0.00) + 15×(−356.64) + 5×(−287.86) − 4×(−811.57) − 15×(0.00) ≈ −3543 ± 300 kJ/mol

---

YF3 + XeF4: no products of lower energy found

ZrSe2 + Bi2Se3: no products of lower energy found

2 CuS + 3 Yb2S3 -> Yb4S7 + 2 CuYbS2
Formation energies (kJ/mol): CuS -54.26; Yb2S3 -986.47; Yb4S7 -1973.95; CuYbS2 -561.77.
ΔE = 1×(-1973.95) + 2×(-561.77) − 2×(-54.26) − 3×(-986.47) ≈ -30 ± 40 kJ/mol

Y2S3 + 3 Ca -> 2 Y + 3 CaS
Formation energies (kJ/mol): Y2S3 -1175; Ca 0; Y 0; CaS -475.
ΔE = 2×(0) + 3×(-475) − 1×(-1175) − 3×(0) = -250 ± 30 kJ/mol

---

CaBr2 + Mg: no products of lower energy found
3 SiCl4 + 4 Ac = 3 Si + 4 AcCl3   -548 ± 9 kcal/mol
As2Se3 + 2 Ir = Se + 2 IrAsSe   -69 ± 6 kcal/mol
BeCl2 + TiCl4: no products of lower energy found
BiF3 + RhF3: no products of lower energy found
YbF3 + GaF3: no products of lower energy found
OsSe2 + 4 Na = Os + 2 Na2Se   -155 ± 6 kcal/mol
ScBr3 + Zr: no products of lower energy found
2 Ag2O + W = 4 Ag + WO2   -125 ± 3 kcal/mol
HfF4 + TlF3: no products of lower energy found